Relaxed crystal structures (computed, machine-learned potential, ±0.05 eV per atom)

### YFe4Ge2
Space group P4_2/mnm (No. 136), 14 atoms in the conventional cell
Cell: a = 7.328 Å, c = 3.828 Å
Y ×2 at 0.5000 0.5000 0.0000; neighbours 6 Ge at 2.94 Å, 12 Fe at 3.20–3.28 Å, 2 Y at 3.83 Å
Fe ×8 at 0.0890 0.6469 0.0000; neighbours 3 Ge at 2.44 Å, 6 Fe at 2.52–2.74 Å, 3 Y at 3.20–3.28 Å
Ge ×4 at 0.7843 0.7843 0.0000; neighbours 6 Fe at 2.44 Å, 3 Y at 2.94 Å
Volume 102.8 Å³ per formula unit, formation energy -2.23 eV per formula unit

### YFe4Ge2
Space group Pnnm (No. 58), 14 atoms in the conventional cell
Cell: a = 6.684 Å, b = 7.669 Å, c = 4.041 Å
Y ×2 at 0.0000 0.5000 0.0000; neighbours 6 Ge at 2.94–2.97 Å, 14 Fe at 3.05–3.93 Å, 2 Y at 4.04 Å
Fe ×4 at 0.1436 0.1220 0.0000; neighbours 6 Fe at 2.45–2.96 Å, 4 Ge at 2.47–2.69 Å, 3 Y at 3.05–3.26 Å
Fe ×4 at 0.5617 0.6501 0.0000; neighbours 3 Ge at 2.41–2.42 Å, 6 Fe at 2.44–2.96 Å, 4 Y at 3.15–3.93 Å
Ge ×4 at 0.2527 0.8145 0.0000; neighbours 7 Fe at 2.41–2.69 Å, 3 Y at 2.94–2.97 Å
Volume 103.6 Å³ per formula unit, formation energy -2.39 eV per formula unit

### YFe6Ge6
Space group Cmcm (No. 63), 52 atoms in the conventional cell
Cell: a = 8.126 Å, b = 17.624 Å, c = 5.105 Å
Y ×4 at 0.0000 0.1272 0.2500; neighbours 8 Ge at 2.82–2.98 Å, 12 Fe at 3.23–3.28 Å
Fe ×8 at 0.7500 0.2500 0.5000; neighbours 6 Ge at 2.50–2.67 Å, 4 Fe at 2.55 Å, 2 Y at 3.23 Å
Fe ×8 at 0.7501 0.0000 0.5000; neighbours 6 Ge at 2.50–2.66 Å, 4 Fe at 2.54 Å, 2 Y at 3.28 Å
Fe ×8 at 0.7492 0.1249 0.7500; neighbours 6 Ge at 2.47–2.67 Å, 4 Fe at 2.54 Å, 2 Y at 3.27 Å
Ge ×4 at 0.0000 0.0420 0.7500; neighbours 6 Fe at 2.51 Å, 3 Y at 2.96–2.98 Å
Ge ×4 at 0.5000 0.0405 0.7500; neighbours 6 Fe at 2.50 Å
Ge ×4 at 0.0000 0.2106 0.7500; neighbours 6 Fe at 2.50–2.54 Å, 2 Y at 2.95 Å
Ge ×4 at 0.5000 0.2049 0.7500; neighbours 6 Fe at 2.47–2.53 Å, 1 Y at 2.96 Å
Ge ×8 at 0.6533 0.1244 0.2500; neighbours 1 Ge at 2.49 Å, 6 Fe at 2.66–2.67 Å, 1 Y at 2.82 Å
Volume 182.8 Å³ per formula unit, formation energy -3.53 eV per formula unit

### YFe2Ge2
Space group I4/mmm (No. 139), 10 atoms in the conventional cell
Cell: a = 3.911 Å, c = 10.768 Å
Y ×2 at 0.5000 0.5000 0.5000; neighbours 8 Ge at 3.03 Å, 8 Fe at 3.33 Å, 4 Y at 3.91 Å
Fe ×4 at 0.0000 0.5000 0.2500; neighbours 4 Ge at 2.44 Å, 4 Fe at 2.77 Å, 4 Y at 3.33 Å
Ge ×4 at 0.5000 0.5000 0.1151; neighbours 4 Fe at 2.44 Å, 1 Ge at 2.48 Å, 4 Y at 3.03 Å
Volume 82.4 Å³ per formula unit, formation energy -2.62 eV per formula unit